Relaxed crystal structures (calculated, ±0.03 eV per atom)

### MgMn3TiO8
Space group C2/m (No. 12), 26 atoms in the conventional cell
Cell: a = 10.216 Å, b = 5.854 Å, c = 6.012 Å, β = 125.54 °
Mg ×2 at 0.5000 0.5000 0.5000; neighbours 6 O at 2.07–2.10 Å
Ti ×2 at 0.0000 0.0000 0.0000; neighbours 6 O at 1.95–1.99 Å
Mn ×2 at 0.0000 0.5000 0.0000; neighbours 6 O at 2.12 Å
Mn ×4 at 0.7500 0.2500 0.0000; neighbours 6 O at 1.91–1.94 Å
O ×4 at 0.7460 0.5000 0.7916; neighbours 3 Mn at 1.91–2.13 Å, 1 Mg at 2.07 Å
O ×4 at 0.7615 0.0000 0.7992; neighbours 2 Mn at 1.94 Å, 1 Ti at 1.99 Å
O ×8 at 0.5212 0.7296 0.7880; neighbours 2 Mn at 1.91–2.12 Å, 1 Ti at 1.95 Å, 1 Mg at 2.10 Å
Volume 146.3 Å³ per formula unit, formation energy -30.46 eV per formula unit

### MgMn2Ti2O6
Space group Cm (No. 8), 22 atoms in the conventional cell
Cell: a = 11.873 Å, b = 3.029 Å, c = 7.907 Å, β = 116.61 °
Mg ×2 at 0.7597 0.0000 0.2416; neighbours 4 O at 1.95–2.07 Å
Ti ×2 at 0.8729 0.0000 0.6385; neighbours 6 O at 1.90–2.09 Å
Ti ×2 at 0.1012 0.0000 0.4182; neighbours 7 O at 1.92–2.25 Å
Mn ×2 at 0.1316 0.5000 0.8087; neighbours 4 O at 2.09–2.43 Å
Mn ×2 at 0.9012 0.5000 0.0532; neighbours 4 O at 2.03–2.14 Å
O ×2 at 0.9296 0.5000 0.8187; neighbours 2 Ti at 1.98 Å, 2 Mn at 2.03–2.43 Å
O ×2 at 0.7960 0.5000 0.4371; neighbours 2 Mg at 2.07 Å, 3 Ti at 2.09–2.25 Å
O ×2 at 0.0253 0.0000 0.6147; neighbours 2 Ti at 1.90–2.12 Å, 2 Mn at 2.12 Å
O ×2 at 0.0967 0.5000 0.2508; neighbours 1 Mg at 1.97 Å, 2 Ti at 2.00 Å, 1 Mn at 2.14 Å
O ×2 at 0.1964 0.5000 0.6025; neighbours 3 Ti at 1.98–2.05 Å, 1 Mn at 2.09 Å
O ×2 at 0.9252 0.0000 0.2447; neighbours 1 Ti at 1.92 Å, 1 Mg at 1.95 Å, 2 Mn at 2.07 Å
Volume 127.1 Å³ per formula unit, formation energy -27.75 eV per formula unit

### MgMn2Ti2O6
Space group P1 (No. 1), 11 atoms in the conventional cell
Cell: a = 5.186 Å, b = 5.190 Å, c = 5.755 Å, α = 90.44 °, β = 114.55 °, γ = 119.61 °
Mg ×1 at 0.7073 0.8562 0.5561; neighbours 6 O at 1.99–2.11 Å
Ti ×1 at 0.0120 0.5014 0.5103; neighbours 6 O at 1.93–2.24 Å, 1 Mn at 2.73 Å
Ti ×1 at 0.0587 0.0215 0.0879; neighbours 6 O at 1.94–2.23 Å
Mn ×1 at 0.4596 0.2282 0.6828; neighbours 6 O at 2.04–2.56 Å
Mn ×1 at 0.3631 0.6881 0.0521; neighbours 6 O at 2.05–2.25 Å, 1 Ti at 2.73 Å
O ×1 at 0.5363 0.1076 0.3321; neighbours 2 Ti at 2.05–2.08 Å, 1 Mg at 2.09 Å, 2 Mn at 2.23–2.35 Å
O ×1 at 0.2323 0.4408 0.3358; neighbours 2 Ti at 1.93–2.13 Å, 1 Mg at 2.11 Å, 2 Mn at 2.21–2.44 Å
O ×1 at 0.8865 0.7921 0.3100; neighbours 2 Ti at 1.94–2.10 Å, 1 Mg at 2.09 Å, 2 Mn at 2.25–2.56 Å
O ×1 at 0.5374 0.8920 0.7996; neighbours 1 Mg at 1.99 Å, 2 Mn at 2.04–2.05 Å, 2 Ti at 2.23 Å
O ×1 at 0.1470 0.2520 0.8063; neighbours 1 Mg at 2.02 Å, 2 Mn at 2.07–2.12 Å, 2 Ti at 2.09–2.24 Å
O ×1 at 0.9088 0.6444 0.7883; neighbours 1 Mg at 2.02 Å, 2 Mn at 2.07–2.10 Å, 2 Ti at 2.12–2.18 Å
Volume 117.9 Å³ per formula unit, formation energy -28.81 eV per formula unit

### MgMnTiO4
Space group C2 (No. 5), 14 atoms in the conventional cell
Cell: a = 5.853 Å, b = 5.862 Å, c = 5.320 Å, β = 123.08 °
Mg ×2 at 0.5000 0.0129 0.0000; neighbours 6 O at 2.07–2.14 Å
Ti ×2 at 0.5000 0.2188 0.5000; neighbours 6 O at 1.82–2.34 Å
Mn ×2 at 0.0000 0.0131 0.0000; neighbours 6 O at 2.08–2.32 Å
O ×4 at 0.2831 0.2674 0.0687; neighbours 1 Ti at 1.94 Å, 2 Mg at 2.07–2.12 Å, 2 Mn at 2.08–2.11 Å
O ×4 at 0.2698 0.0213 0.5192; neighbours 2 Ti at 1.82–2.34 Å, 1 Mg at 2.14 Å, 1 Mn at 2.32 Å
Volume 76.5 Å³ per formula unit, formation energy -19.62 eV per formula unit